Relaxed crystal structures (computed, machine-learned potential, ±0.05 eV per atom)

NaSmTiO4
Space group P4/nmm (No. 129), 14 atoms in the conventional cell, origin choice 2
Cell: a = 3.707 Å, c = 12.773 Å
Na ×2 at 0.7500 0.7500 0.5839; neighbours 9 O at 2.28–3.01 Å
Sm ×2 at 0.2500 0.2500 0.1070; neighbours 9 O at 2.24–2.67 Å
Ti ×2 at 0.7500 0.7500 0.2686; neighbours 6 O at 1.74–2.56 Å
O ×2 at 0.2500 0.2500 0.9315; neighbours 5 Sm at 2.24–2.67 Å, 1 Ti at 2.56 Å
O ×2 at 0.2500 0.2500 0.5948; neighbours 1 Ti at 1.74 Å, 5 Na at 2.28–2.63 Å
O ×4 at 0.2500 0.7500 0.2308; neighbours 2 Ti at 1.92 Å, 2 Sm at 2.44 Å, 2 Na at 3.01 Å
Volume 87.8 Å³ per formula unit, formation energy −22.73 eV per formula unit

Ba2MnTaO6
Space group C2/c (No. 15), 40 atoms in the conventional cell
Cell: a = 9.773 Å, b = 5.783 Å, c = 9.795 Å, β = 107.79 °
Ba ×8 at 0.6249 0.2409 0.1253; neighbours 12 O at 2.75–2.96 Å
Ta ×4 at 0.0000 0.2371 0.2500; neighbours 6 O at 1.92–2.06 Å
Mn ×4 at 0.7500 0.2500 0.5000; neighbours 6 O at 1.95–2.22 Å
O ×8 at 0.8807 0.4677 0.1292; neighbours 1 Ta at 1.92 Å, 1 Mn at 2.22 Å, 4 Ba at 2.75–2.89 Å
O ×8 at 0.8741 0.0190 0.6275; neighbours 1 Mn at 1.97 Å, 1 Ta at 2.06 Å, 4 Ba at 2.79–2.96 Å
O ×8 at 0.8735 0.2339 0.3768; neighbours 1 Mn at 1.95 Å, 1 Ta at 2.00 Å, 4 Ba at 2.85–2.93 Å
Volume 131.8 Å³ per formula unit, formation energy −30.63 eV per formula unit

Li4V3P8O29
Space group P1 (No. 1), 88 atoms in the conventional cell
Cell: a = 9.473 Å, b = 9.601 Å, c = 14.138 Å, α = 90.03 °, β = 90.54 °, γ = 119.44 °
Li: neighbours 3 to 4 O at 1.86–2.42 Å
V: neighbours 6 O at 1.72–2.09 Å
P: neighbours 4 O at 1.46–1.63 Å
O: neighbours 1 to 2 P at 1.46–1.63 Å, 0 to 2 Li at 1.86–2.42 Å, 0 to 1 V at 1.72–2.09 Å
Volume 559.9 Å³ per formula unit, formation energy −106.54 eV per formula unit

PrSmTl2
Space group Fm-3m (No. 225), 16 atoms in the conventional cell
Cell: a = 7.667 Å
Pr ×4 at 0.5000 0.5000 0.5000; neighbours 8 Tl at 3.32 Å, 6 Sm at 3.83 Å
Sm ×4 at 0.5000 0.5000 0.0000; neighbours 8 Tl at 3.32 Å, 6 Pr at 3.83 Å
Tl ×8 at 0.2500 0.7500 0.7500; neighbours 4 Sm at 3.32 Å, 4 Pr at 3.32 Å
Volume 112.7 Å³ per formula unit, formation energy −2.29 eV per formula unit